Crystal structures (computed, ±0.05 eV/atom)

YRh2Sn
Space group Fm-3m (No. 225), 16 atoms in the conventional cell
Cell: a = 6.556 Å
Y ×4; neighbours 8 Rh at 2.84 Å, 6 Sn at 3.28 Å, 12 Y at 4.64 Å
Sn ×4; neighbours 8 Rh at 2.84 Å, 6 Y at 3.28 Å
Rh ×8; neighbours 4 Sn at 2.84 Å, 4 Y at 2.84 Å, 6 Rh at 3.28 Å
Volume 70.5 Å³ per formula unit, formation energy -0.845 eV/atom
Same arrangement of atoms: LuNbRu2, ErPaOs2

YbRh2Sn
Space group Fm-3m (No. 225), 16 atoms in the conventional cell
Cell: a = 6.497 Å
Yb ×4; neighbours 8 Rh at 2.81 Å, 6 Sn at 3.25 Å, 12 Yb at 4.59 Å
Sn ×4; neighbours 8 Rh at 2.81 Å, 6 Yb at 3.25 Å
Rh ×8; neighbours 4 Sn at 2.81 Å, 4 Yb at 2.81 Å, 6 Rh at 3.25 Å
Volume 68.6 Å³ per formula unit, formation energy -0.734 eV/atom
Same arrangement of atoms: PaPt2Ga, TbRh2Cd, YRh2Pb, ErPd2In

YbRhSn
Space group P-62m (No. 189), 9 atoms in the conventional cell
Cell: a = 7.464 Å, c = 3.721 Å
Yb ×3; neighbours 5 Rh at 2.94–3.01 Å, 6 Sn at 3.10–3.24 Å, 6 Yb at 3.72–3.93 Å
Sn ×3; neighbours 4 Rh at 2.71–2.78 Å, 6 Yb at 3.10–3.24 Å, 2 Sn at 3.42 Å
Rh ×2; neighbours 3 Sn at 2.78 Å, 6 Yb at 2.94 Å
Rh ×1; neighbours 6 Sn at 2.71 Å, 3 Yb at 3.01 Å
Volume 59.8 Å³ per formula unit, formation energy -0.780 eV/atom
Same arrangement of atoms: SmPdIn, PrPdPb, ZrRhSn, YbIrSn

ZrRh2Sn
Space group Fm-3m (No. 225), 16 atoms in the conventional cell
Cell: a = 6.440 Å
Zr ×4; neighbours 8 Rh at 2.79 Å, 6 Sn at 3.22 Å
Sn ×4; neighbours 8 Rh at 2.79 Å, 6 Zr at 3.22 Å
Rh ×8; neighbours 4 Sn at 2.79 Å, 4 Zr at 2.79 Å, 6 Rh at 3.22 Å
Volume 66.8 Å³ per formula unit, formation energy -0.841 eV/atom
Same arrangement of atoms: Sc2IrAg, Sc2CoCu, Ti2TcZn, ScVRu2